# Crystal structures (computed, machine-learned potential, ±1.2 kcal/mol per atom)

Y3Pt4Ge13
Space group R3c (No. 161), 120 atoms in the conventional cell
Cell: a = 12.658 Å, c = 15.583 Å
Y ×18 at 0.5812 0.6627 0.1662; neighbours 12 Ge at 2.98–3.51 Å, 4 Pt at 3.12–3.20 Å, 2 Y at 4.48 Å
Ge ×6 at 0.3333 0.6667 0.4122; neighbours 6 Ge at 2.50–2.74 Å
Ge ×18 at 0.4963 0.1565 0.2531; neighbours 2 Pt at 2.53 Å, 2 Ge at 2.60–2.67 Å, 3 Y at 2.98–3.11 Å
Ge ×18 at 0.3481 0.5311 0.2810; neighbours 2 Pt at 2.55 Å, 2 Ge at 2.68–2.74 Å, 3 Y at 3.13–3.44 Å
Ge ×18 at 0.5650 0.6035 0.3555; neighbours 2 Pt at 2.52–2.56 Å, 2 Ge at 2.67–2.68 Å, 3 Y at 3.03–3.10 Å
Ge ×18 at 0.6199 0.1277 0.1314; neighbours 2 Ge at 2.50–2.60 Å, 2 Pt at 2.54–2.57 Å, 3 Y at 3.26–3.51 Å
Pt ×6 at 0.3333 0.6667 0.1661; neighbours 6 Ge at 2.53–2.55 Å, 3 Y at 3.16 Å
Pt ×18 at 0.4977 0.0004 0.0011; neighbours 6 Ge at 2.52–2.57 Å, 3 Y at 3.12–3.20 Å
Volume 360.4 Å³ per formula unit, formation energy -250 kcal/mol

---

MgZnLa2BiO6
Space group P1 (No. 1), 11 atoms in the conventional cell
Cell: a = 5.513 Å, b = 6.426 Å, c = 6.470 Å, α = 115.44 °, β = 112.92 °, γ = 96.46 °
La ×1 at 0.2170 0.7759 0.4079; neighbours 5 O at 2.28–2.48 Å
La ×1 at 0.8970 0.3427 0.6327; neighbours 6 O at 2.34–2.62 Å
Mg ×1 at 0.5632 0.8396 0.0553; neighbours 4 O at 1.93–2.08 Å
Zn ×1 at 0.5410 0.3517 0.9719; neighbours 4 O at 1.95–2.02 Å
Bi ×1 at 0.0551 0.0588 0.0144; neighbours 3 O at 2.14–2.58 Å
O ×1 at 0.2441 0.4068 0.0788; neighbours 1 Zn at 2.02 Å, 1 Bi at 2.14 Å, 2 La at 2.48–2.58 Å
O ×1 at 0.2038 0.7225 0.7464; neighbours 1 Mg at 1.94 Å, 2 La at 2.38–2.43 Å, 1 Bi at 2.58 Å
O ×1 at 0.2484 0.1775 0.6069; neighbours 1 Zn at 1.95 Å, 2 La at 2.28–2.34 Å
O ×1 at 0.7910 0.6239 0.0000; neighbours 1 Mg at 1.99 Å, 1 Zn at 2.00 Å, 2 La at 2.42–2.62 Å
O ×1 at 0.6071 0.9351 0.3969; neighbours 1 Mg at 1.93 Å, 2 La at 2.32–2.34 Å
O ×1 at 0.7468 0.1925 0.1513; neighbours 1 Zn at 1.98 Å, 1 Mg at 2.08 Å, 1 Bi at 2.29 Å, 1 La at 2.56 Å
Volume 179.5 Å³ per formula unit, formation energy -629 kcal/mol

---

KNiBr3O6
Space group C2/c (No. 15), 44 atoms in the conventional cell
Cell: a = 10.487 Å, b = 6.731 Å, c = 11.729 Å, β = 104.90 °
K ×4 at 0.0000 0.4490 0.7500; neighbours 6 O at 2.64–2.90 Å
Ni ×4 at 0.7500 0.7500 0.5000; neighbours 4 O at 1.80–1.88 Å
Br ×4 at 0.7500 0.2500 0.5000; neighbours 2 O at 1.93 Å
Br ×8 at 0.3294 0.4430 0.7481; neighbours 2 O at 1.69–1.75 Å
O ×8 at 0.2049 0.3310 0.6382; neighbours 1 Br at 1.75 Å, 1 Ni at 1.88 Å, 1 K at 2.90 Å
O ×8 at 0.7988 0.5106 0.5646; neighbours 1 Ni at 1.80 Å, 1 Br at 1.93 Å, 1 K at 2.64 Å
O ×8 at 0.9094 0.7651 0.8405; neighbours 1 Br at 1.69 Å, 1 K at 2.66 Å
Volume 200.0 Å³ per formula unit, formation energy -53 kcal/mol

---

Na6Fe2HP4O17
Space group P1 (No. 1), 60 atoms in the conventional cell
Cell: a = 5.169 Å, b = 9.218 Å, c = 14.831 Å, α = 80.80 °, β = 81.59 °, γ = 79.68 °
Na ×1 at 0.2959 0.3629 0.0185; neighbours 7 O at 2.31–2.78 Å
Na ×1 at 0.6960 0.6346 0.9798; neighbours 7 O at 2.35–2.78 Å
Na ×1 at 0.8728 0.8498 0.4882; neighbours 8 O at 2.33–2.93 Å
Na ×1 at 0.1109 0.1583 0.5123; neighbours 8 O at 2.33–2.95 Å
Na ×1 at 0.1190 0.6278 0.1321; neighbours 6 O at 2.30–2.61 Å
Na ×1 at 0.8819 0.3752 0.8667; neighbours 6 O at 2.32–2.63 Å
Na ×1 at 0.0057 0.0035 0.9997; neighbours 6 O at 2.22–2.60 Å
Na ×1 at 0.4380 0.8653 0.3531; neighbours 6 O at 2.25–2.50 Å
Na ×1 at 0.5640 0.1413 0.6450; neighbours 6 O at 2.31–2.48 Å
Na ×1 at 0.5987 0.5019 0.2737; neighbours 8 O at 2.28–2.97 Å
Na ×1 at 0.3878 0.4994 0.7328; neighbours 8 O at 2.22–2.94 Å
Na ×1 at 0.4975 0.5322 0.5155; neighbours 6 O at 2.21–2.97 Å
Fe ×1 at 0.9658 0.9790 0.2290; neighbours 6 O at 1.70–2.12 Å
Fe ×1 at 0.0517 0.0352 0.7747; neighbours 6 O at 1.97–2.04 Å
Fe ×1 at 0.1756 0.2951 0.2696; neighbours 6 O at 1.96–2.11 Å
Fe ×1 at 0.8089 0.7031 0.7279; neighbours 6 O at 1.97–2.08 Å
P ×1 at 0.7687 0.2990 0.1235; neighbours 4 O at 1.52–1.55 Å
P ×1 at 0.2205 0.7025 0.8770; neighbours 4 O at 1.52–1.55 Å
P ×1 at 0.5398 0.8236 0.1333; neighbours 4 O at 1.51–1.57 Å
P ×1 at 0.4745 0.1754 0.8729; neighbours 4 O at 1.52–1.56 Å
P ×1 at 0.0004 0.6311 0.3537; neighbours 4 O at 1.51–1.57 Å
P ×1 at 0.9986 0.3705 0.6454; neighbours 4 O at 1.52–1.55 Å
P ×1 at 0.6598 0.1687 0.3895; neighbours 4 O at 1.51–1.55 Å
P ×1 at 0.3262 0.8302 0.6074; neighbours 4 O at 1.52–1.55 Å
H ×1 at 0.5216 0.9857 0.0056; neighbours 1 O at 1.06 Å
H ×1 at 0.0233 0.5022 0.4916; neighbours 1 O at 1.06 Å
O ×1 at 0.0780 0.7851 0.3218; neighbours 1 P at 1.53 Å, 1 Fe at 2.12 Å, 2 Na at 2.25–2.66 Å
O ×1 at 0.9362 0.2132 0.6838; neighbours 1 P at 1.54 Å, 1 Fe at 2.01 Å, 2 Na at 2.32–2.67 Å
O ×1 at 0.6945 0.1117 0.4891; neighbours 1 P at 1.51 Å, 4 Na at 2.35–2.95 Å
O ×1 at 0.2924 0.8887 0.5074; neighbours 1 P at 1.52 Å, 4 Na at 2.33–2.93 Å
O ×1 at 0.1280 0.5789 0.4456; neighbours 1 H at 1.06 Å, 1 P at 1.57 Å, 2 Na at 2.25–2.73 Å
O ×1 at 0.8839 0.4090 0.5532; neighbours 1 P at 1.53 Å, 2 Na at 2.21–2.52 Å
O ×1 at 0.8542 0.1296 0.1284; neighbours 1 P at 1.54 Å, 1 Fe at 1.95 Å, 1 Na at 2.36 Å
O ×1 at 0.1336 0.8704 0.8738; neighbours 1 P at 1.53 Å, 1 Fe at 1.97 Å, 1 Na at 2.35 Å
O ×1 at 0.7203 0.0355 0.3337; neighbours 1 P at 1.55 Å, 1 Fe at 1.93 Å, 2 Na at 2.29–2.76 Å
O ×1 at 0.2714 0.9599 0.6644; neighbours 1 P at 1.53 Å, 1 Fe at 2.00 Å, 2 Na at 2.41–2.79 Å
O ×1 at 0.7046 0.6365 0.3760; neighbours 1 P at 1.51 Å, 3 Na at 2.29–2.33 Å
O ×1 at 0.2952 0.3705 0.6288; neighbours 1 P at 1.52 Å, 3 Na at 2.24–2.32 Å
O ×1 at 0.3705 0.2420 0.3787; neighbours 1 P at 1.55 Å, 1 Fe at 1.98 Å, 2 Na at 2.33–2.97 Å
O ×1 at 0.6108 0.7462 0.6154; neighbours 1 P at 1.55 Å, 1 Fe at 2.03 Å, 3 Na at 2.33–2.94 Å
O ×1 at 0.7541 0.3690 0.0243; neighbours 1 P at 1.52 Å, 4 Na at 2.33–2.78 Å
O ×1 at 0.2358 0.6301 0.9762; neighbours 1 P at 1.52 Å, 4 Na at 2.30–2.78 Å
O ×1 at 0.4993 0.3316 0.1828; neighbours 1 P at 1.54 Å, 1 Fe at 2.00 Å, 2 Na at 2.39–2.75 Å
O ×1 at 0.4922 0.6715 0.8184; neighbours 1 P at 1.55 Å, 1 Fe at 1.99 Å, 2 Na at 2.36–2.70 Å
O ×1 at 0.6446 0.8877 0.0325; neighbours 1 H at 1.06 Å, 1 P at 1.57 Å, 2 Na at 2.27–2.54 Å
O ×1 at 0.3633 0.1126 0.9703; neighbours 1 P at 1.54 Å, 2 Na at 2.22–2.47 Å
O ×1 at 0.9805 0.3652 0.1612; neighbours 1 P at 1.55 Å, 1 Fe at 1.98 Å, 3 Na at 2.48–2.66 Å
O ×1 at 0.0143 0.6343 0.8377; neighbours 1 P at 1.55 Å, 1 Fe at 2.03 Å, 3 Na at 2.48–2.56 Å
O ×1 at 0.6770 0.8777 0.2030; neighbours 1 P at 1.53 Å, 1 Fe at 2.01 Å, 1 Na at 2.38 Å
O ×1 at 0.3635 0.1148 0.7984; neighbours 1 P at 1.54 Å, 1 Fe at 1.98 Å, 1 Na at 2.35 Å
O ×1 at 0.2361 0.8720 0.1420; neighbours 1 P at 1.55 Å, 1 Fe at 1.99 Å, 2 Na at 2.47–2.60 Å
O ×1 at 0.7809 0.1301 0.8652; neighbours 1 P at 1.56 Å, 1 Fe at 1.98 Å, 2 Na at 2.41–2.48 Å
O ×1 at 0.1873 0.0764 0.2564; neighbours 2 Fe at 1.70–2.05 Å, 1 Na at 2.50 Å
O ×1 at 0.8043 0.9180 0.7315; neighbours 2 Fe at 1.99–2.04 Å, 1 Na at 2.48 Å
O ×1 at 0.8403 0.2849 0.3494; neighbours 1 P at 1.54 Å, 1 Fe at 1.96 Å, 2 Na at 2.37–2.94 Å
O ×1 at 0.1400 0.7151 0.6449; neighbours 1 P at 1.54 Å, 1 Fe at 1.97 Å, 3 Na at 2.46–2.97 Å
O ×1 at 0.6103 0.6567 0.1374; neighbours 1 P at 1.51 Å, 4 Na at 2.28–2.61 Å
O ×1 at 0.3999 0.3434 0.8635; neighbours 1 P at 1.52 Å, 4 Na at 2.22–2.63 Å
O ×1 at 0.1245 0.5231 0.2840; neighbours 1 P at 1.54 Å, 1 Fe at 2.11 Å, 3 Na at 2.31–2.79 Å
O ×1 at 0.8608 0.4788 0.7143; neighbours 1 P at 1.55 Å, 1 Fe at 2.08 Å, 3 Na at 2.32–2.82 Å
Volume 340.6 Å³ per formula unit, formation energy -1580 kcal/mol